Relaxed crystal structures (calculated, from a machine-learned potential, ±0.7 kcal/mol per atom)

### CaCd3O4
Space group P4/mmm (No. 123), 8 atoms in the conventional cell
Cell: a = 3.330 Å, c = 9.346 Å
Ca ×1 at 0.5000 0.5000 0.0000; neighbours 6 O at 2.35 Å
Cd ×2 at 0.0000 0.0000 0.7471; neighbours 6 O at 2.31–2.36 Å
Cd ×1 at 0.5000 0.5000 0.5000; neighbours 6 O at 2.31–2.35 Å
O ×2 at 0.5000 0.5000 0.2524; neighbours 5 Cd at 2.31–2.35 Å, 1 Ca at 2.36 Å
O ×1 at 0.0000 0.0000 0.0000; neighbours 4 Ca at 2.35 Å, 2 Cd at 2.36 Å
O ×1 at 0.0000 0.0000 0.5000; neighbours 6 Cd at 2.31–2.35 Å
Volume 103.6 Å³ per formula unit, formation energy -337 kcal/mol
Same arrangement of atoms: SnPb3Te4, CaMn3O4, Cu4BrCl3, AlZr3N4

---

### Ca3CdO4
Space group P4/mmm (No. 123), 8 atoms in the conventional cell
Cell: a = 3.369 Å, c = 9.478 Å
Ca ×2 at 0.0000 0.0000 0.7551; neighbours 6 O at 2.32–2.42 Å
Ca ×1 at 0.5000 0.5000 0.5000; neighbours 6 O at 2.38 Å
Cd ×1 at 0.5000 0.5000 0.0000; neighbours 6 O at 2.35–2.38 Å
O ×2 at 0.5000 0.5000 0.2483; neighbours 1 Cd at 2.35 Å, 5 Ca at 2.38 Å
O ×1 at 0.0000 0.0000 0.0000; neighbours 2 Ca at 2.32 Å, 4 Cd at 2.38 Å
O ×1 at 0.0000 0.0000 0.5000; neighbours 6 Ca at 2.38–2.42 Å
Volume 107.6 Å³ per formula unit, formation energy -518 kcal/mol
Same arrangement of atoms: SnPb3Te4, Cu4BrCl3, AlZr3N4